## Relaxed crystal structures (computed, ±0.05 eV per atom)

### Pm2ZnSi
Space group Fm-3m (No. 225), 16 atoms in the conventional cell
Cell: a = 7.131 Å
Pm ×8 at 0.7500 0.7500 0.7500
Zn ×4 at 0.5000 0.5000 0.5000
Si ×4 at 0.0000 0.0000 0.0000
Volume 90.6 Å³ per formula unit, formation energy -2.03 eV per formula unit
Same arrangement of atoms: Ca2MgPb, Eu2HgGe, Gd2ZnHg, MgDy2Cd

### Pm3Sm
Space group I4/mmm (No. 139), 8 atoms in the conventional cell
Cell: a = 5.047 Å, c = 10.097 Å
Pm ×4 at 0.0000 0.5000 0.2500
Pm ×2 at 0.0000 0.0000 0.5000
Sm ×2 at 0.0000 0.0000 0.0000
Volume 128.6 Å³ per formula unit, formation energy 0.06 eV per formula unit
Same arrangement of atoms: Au3Tl, Ca3Mg, Sr3Eu, K3Y

### Pm3Sm
Space group P6_3/mmc (No. 194), 8 atoms in the conventional cell
Cell: a = 7.207 Å, c = 5.799 Å
Pm ×6 at 0.3330 0.1665 0.7500
Sm ×2 at 0.6667 0.3333 0.2500
Volume 130.4 Å³ per formula unit, formation energy 0.05 eV per formula unit
Same arrangement of atoms: Yb3Er, PtCd3, Ni3Sb, BaCa3